## Relaxed crystal structures (computed, from a machine-learned potential, ±1.2 kcal/mol per atom)

MgPb2Al2H4O4F6
Space group P-1 (No. 2), 19 atoms in the conventional cell
Cell: a = 5.029 Å, b = 7.260 Å, c = 7.399 Å, α = 62.55 °, β = 74.37 °, γ = 81.34 °
Mg ×1 at 0.5000 0.5000 0.0000; neighbours 6 F at 1.98–2.02 Å
Al ×2 at 0.6219 0.1299 0.2876; neighbours 3 F at 1.81–1.93 Å, 3 O at 1.84–1.87 Å
H ×2 at 0.7987 0.0709 0.6008; neighbours 1 O at 0.97 Å
H ×2 at 0.0614 0.0026 0.1346; neighbours 1 O at 0.96 Å
Pb ×2 at 0.7788 0.6002 0.3797; neighbours 2 O at 2.45–2.96 Å, 2 F at 2.56–2.87 Å
O ×2 at 0.6288 0.0837 0.5567; neighbours 1 H at 0.97 Å, 2 Al at 1.87 Å, 1 Pb at 2.96 Å
O ×2 at 0.9181 0.9542 0.2610; neighbours 1 H at 0.96 Å, 1 Al at 1.84 Å, 1 Pb at 2.45 Å
F ×2 at 0.5428 0.2081 0.0352; neighbours 1 Al at 1.82 Å, 1 Mg at 2.00 Å
F ×2 at 0.3259 0.3309 0.2974; neighbours 1 Al at 1.93 Å, 1 Mg at 1.98 Å, 1 Pb at 2.56 Å
F ×2 at 0.8118 0.3675 0.1483; neighbours 1 Al at 1.81 Å, 1 Mg at 2.02 Å, 1 Pb at 2.87 Å
Volume 230.7 Å³ per formula unit, formation energy -1033 kcal/mol

MgPb2Al2H4O4F6
Space group P-1 (No. 2), 19 atoms in the conventional cell
Cell: a = 5.227 Å, b = 5.955 Å, c = 7.800 Å, α = 84.47 °, β = 82.05 °, γ = 76.30 °
Mg ×1 at 0.5000 0.5000 0.0000; neighbours 2 F at 1.96 Å, 4 O at 2.05–2.11 Å
Al ×2 at 0.0721 0.3704 0.8396; neighbours 3 F at 1.78–1.80 Å, 3 O at 1.91–1.94 Å
H ×2 at 0.9148 0.1965 0.1266; neighbours 1 O at 0.97 Å
H ×2 at 0.6732 0.4382 0.6908; neighbours 1 O at 0.96 Å
Pb ×2 at 0.7738 0.8725 0.5588; neighbours 3 F at 2.41–2.97 Å, 1 O at 2.55 Å
O ×2 at 0.8834 0.3509 0.0691; neighbours 1 H at 0.97 Å, 2 Al at 1.93 Å, 1 Mg at 2.11 Å
O ×2 at 0.7365 0.5236 0.7686; neighbours 1 H at 0.96 Å, 1 Al at 1.91 Å, 1 Mg at 2.05 Å, 1 Pb at 2.55 Å
F ×2 at 0.2405 0.4237 0.6281; neighbours 1 Al at 1.80 Å, 1 Pb at 2.41 Å
F ×2 at 0.3838 0.2435 0.9191; neighbours 1 Al at 1.79 Å, 1 Mg at 1.96 Å
F ×2 at 0.0382 0.0975 0.7841; neighbours 1 Al at 1.78 Å, 2 Pb at 2.72–2.97 Å
Volume 233.1 Å³ per formula unit, formation energy -1048 kcal/mol

MgPb2Al2H4O4F6
Space group P-1 (No. 2), 19 atoms in the conventional cell
Cell: a = 4.978 Å, b = 7.290 Å, c = 7.307 Å, α = 101.50 °, β = 108.55 °, γ = 108.84 °
Mg ×1 at 0.0000 0.5000 0.0000; neighbours 4 F at 1.97–2.05 Å, 2 O at 2.03 Å
Al ×2 at 0.4859 0.4348 0.2959; neighbours 3 F at 1.79 Å, 3 O at 1.88–1.93 Å
H ×2 at 0.0510 0.4396 0.3744; neighbours 1 O at 0.97 Å
H ×2 at 0.4011 0.7350 0.3777; neighbours 1 O at 0.97 Å
Pb ×2 at 0.1696 0.0055 0.7369; neighbours 2 O at 2.59–2.70 Å, 2 F at 2.60–2.83 Å
O ×2 at 0.2147 0.3991 0.4369; neighbours 1 H at 0.97 Å, 2 Al at 1.88–1.93 Å, 1 Pb at 2.70 Å
O ×2 at 0.4073 0.6663 0.2523; neighbours 1 H at 0.97 Å, 1 Al at 1.91 Å, 1 Mg at 2.03 Å, 1 Pb at 2.59 Å
F ×2 at 0.7629 0.4701 0.1834; neighbours 1 Al at 1.79 Å, 1 Mg at 2.05 Å
F ×2 at 0.5251 0.2074 0.3391; neighbours 1 Al at 1.81 Å, 1 Pb at 2.60 Å
F ×2 at 0.1523 0.2900 0.0535; neighbours 1 Al at 1.81 Å, 1 Mg at 1.97 Å, 1 Pb at 2.83 Å
Volume 224.0 Å³ per formula unit, formation energy -1055 kcal/mol